## KEuBiWO6 polymorphs (computed, ±6 kJ/mol)

1) F-43m, 147.7 Å³ per formula unit, energy above the lowest 68.0 kJ/mol
   K: 12 O at 2.97 Å
   Eu: 12 O at 2.97 Å
   Bi: 6 O at 2.28 Å
   W: 6 O at 1.91 Å
   O: 1 W at 1.91 Å, 1 Bi at 2.28 Å, 2 K at 2.97 Å, 2 Eu at 2.97 Å

2) P1, 148.9 Å³ per formula unit, energy above the lowest 0.0 kJ/mol
   K: 10 to 12 O at 2.59–3.54 Å
   Eu: 8 O at 2.46–2.94 Å
   Bi: 6 O at 2.12–2.71 Å
   W: 6 O at 1.79–2.23 Å
   O: 1 W at 1.79–2.23 Å, 1 Bi at 2.12–2.71 Å, 1 to 2 K at 2.59–3.54 Å, 0 to 2 Eu at 2.46–2.94 Å

## KEuBiZrO6 polymorphs (±7 meV/atom)

1) P4_2/nnm, 139.1 Å³ per formula unit, energy above the lowest 0 meV/atom
   K: 12 O at 2.80–3.13 Å
   Eu: 12 O at 2.57–3.02 Å
   Eu: 12 O at 2.68–3.27 Å
   Zr: 6 O at 2.07 Å
   Bi: 6 O at 2.07 Å
   O: 1 Bi at 2.07 Å, 1 Zr at 2.07 Å, 2 Eu at 2.57–3.27 Å, 2 K at 2.94 Å
   O: 1 Bi at 2.08 Å, 1 Zr at 2.08 Å, 2 Eu at 2.68–3.02 Å, 2 K at 2.80–3.13 Å
2) F-43m, 140.0 Å³ per formula unit, energy above the lowest 26 meV/atom
   K: 12 O at 2.91 Å
   Eu: 12 O at 2.91 Å
   Zr: 6 O at 2.06 Å
   Bi: 6 O at 2.06 Å
   O: 1 Bi at 2.06 Å, 1 Zr at 2.06 Å, 2 K at 2.91 Å, 2 Eu at 2.91 Å

## KEuPSe4 polymorphs

a) P2_1/m, 200.8 Å³ per formula unit, energy above the lowest 0 meV/atom
   K: 8 Se at 3.35–3.58 Å
   Eu: 9 Se at 3.07–3.94 Å
   P: 4 Se at 2.19–2.20 Å
   Se: 1 P at 2.19 Å, 1 Eu at 3.07 Å, 3 K at 3.40–3.58 Å
   Se: 1 P at 2.20 Å, 4 Eu at 3.13–3.94 Å, 1 K at 3.50 Å
   Se: 1 P at 2.19 Å, 2 Eu at 3.13–3.17 Å, 2 K at 3.35–3.41 Å

b) Pnma, 202.6 Å³ per formula unit, energy above the lowest 4 meV/atom
   K: 8 Se at 3.45–3.55 Å
   Eu: 9 Se at 3.09–3.93 Å
   P: 4 Se at 2.18–2.20 Å
   Se: 1 P at 2.18 Å, 1 Eu at 3.09 Å, 3 K at 3.54 Å
   Se: 1 P at 2.19 Å, 2 Eu at 3.13–3.18 Å, 2 K at 3.45–3.47 Å
   Se: 1 P at 2.20 Å, 4 Eu at 3.12–3.93 Å, 1 K at 3.45 Å

## KEuWSbO6 polymorphs (±1.5 kcal/mol)

A) R3, 158.4 Å³ per formula unit, energy above the lowest 6.2 kcal/mol; a = 5.731 Å, c = 16.709 Å
   K: 9 O at 2.68–3.36 Å
   Eu: 6 O at 2.45–2.54 Å
   Sb: 3 O at 1.99 Å
   W: 6 O at 1.79–2.15 Å
   O: 1 W at 1.79–2.15 Å, 1 Eu at 2.45–2.54 Å, 1 to 2 K at 2.68–3.36 Å, 0 to 1 Sb at 1.99 Å

B) P1, 151.4 Å³ per formula unit, energy above the lowest 0.0 kcal/mol; a = 8.367 Å, b = 8.368 Å, c = 8.657 Å, α = 88.6 °, β = 89.3 °, γ = 88.7 °
   K: 7 to 12 O at 2.49–3.52 Å
   Eu: 7 to 9 O at 2.46–3.15 Å
   Sb: 3 O at 1.94–2.02 Å
   W: 6 O at 1.75–2.18 Å
   O: 0 to 1 Sb at 1.94–2.02 Å, 1 W at 1.75–2.18 Å, 0 to 2 K at 2.49–3.52 Å, 0 to 2 Eu at 2.46–3.15 Å